Crystal structure (calculated, ±5 kJ/mol per atom)

### Ho3FeB7
Space group Cmcm (No. 63), 44 atoms in the conventional cell
Cell: a = 3.381 Å, b = 15.568 Å, c = 9.221 Å
Ho ×8 at 0.0000 0.1053 0.4395; neighbours 11 B at 2.59–2.69 Å, 2 Fe at 2.97–3.03 Å, 7 Ho at 3.38–3.58 Å
Ho ×4 at 0.5000 0.2568 0.2500; neighbours 11 B at 2.60–3.34 Å, 1 Fe at 2.95 Å, 8 Ho at 3.38–3.58 Å
Fe ×4 at 0.5000 0.4465 0.2500; neighbours 10 B at 2.25 Å, 5 Ho at 2.95–3.03 Å, 2 Fe at 3.38 Å
B ×8 at 0.0000 0.2725 0.4671; neighbours 3 B at 1.88–1.93 Å, 6 Ho at 2.61–2.69 Å
B ×8 at 0.0000 0.3700 0.1529; neighbours 3 B at 1.77–1.88 Å, 2 Fe at 2.25 Å, 4 Ho at 2.60–2.62 Å
B ×8 at 0.0000 0.4790 0.0978; neighbours 3 B at 1.71–1.92 Å, 2 Fe at 2.26 Å, 4 Ho at 2.59–2.62 Å
B ×4 at 0.5000 0.0422 0.2500; neighbours 2 B at 1.71 Å, 2 Fe at 2.25 Å, 5 Ho at 2.62–3.34 Å
Volume 121.3 Å³ per formula unit, formation energy −715 kJ/mol